Relaxed crystal structures (computed, ±5 kJ/mol per atom)

Fe3O4F2
Space group P1 (No. 1), 18 atoms in the conventional cell
Cell: a = 4.537 Å, b = 5.442 Å, c = 7.538 Å, α = 86.73 °, β = 89.80 °, γ = 89.54 °
Fe ×1 at 0.4848 0.2342 1.0000
Fe ×1 at 0.5414 0.5691 0.6572
Fe ×1 at 0.4968 0.9020 0.3192
Fe ×1 at 0.9833 0.7713 0.9977
Fe ×1 at 0.0408 0.4341 0.3446
Fe ×1 at 0.9900 0.0919 0.6824
O ×1 at 0.1917 0.7108 0.2264
O ×1 at 0.1947 0.0481 0.8995
O ×1 at 0.1985 0.3801 0.5662
O ×1 at 0.2885 0.2240 0.2406
O ×1 at 0.6912 0.9582 0.1032
O ×1 at 0.7151 0.6104 0.4255
O ×1 at 0.6899 0.2861 0.7743
O ×1 at 0.8007 0.7849 0.7645
F ×1 at 0.3045 0.8782 0.5620
F ×1 at 0.2947 0.5504 0.8994
F ×1 at 0.7986 0.1130 0.4381
F ×1 at 0.7949 0.4532 0.0990
Volume 92.9 Å³ per formula unit, formation energy -1548 kJ/mol

Lu3Ga
Space group P6_3/mmc (No. 194), 8 atoms in the conventional cell
Cell: a = 6.548 Å, c = 5.230 Å
Lu ×6 at 0.3433 0.1717 0.7500
Ga ×2 at 0.6667 0.3333 0.2500
Volume 97.1 Å³ per formula unit, formation energy -99 kJ/mol

NdAl3Br12
Space group P3_121 (No. 152), 48 atoms in the conventional cell
Cell: a = 10.253 Å, c = 18.255 Å
Nd ×3 at 0.0000 0.7268 0.6667
Al ×3 at 0.8983 0.8983 0.5000
Al ×6 at 0.3235 0.6894 0.3930
Br ×6 at 0.2893 0.4984 0.4657
Br ×6 at 0.7026 0.4667 0.7100
Br ×6 at 0.9216 0.4995 0.5519
Br ×6 at 0.1280 0.9267 0.5305
Br ×6 at 0.2422 0.0302 0.7298
Br ×6 at 0.1188 0.6980 0.3562
Volume 554.0 Å³ per formula unit, formation energy -2354 kJ/mol
Same arrangement of atoms: LaAl3Br12, CeAl3Br12


Relaxed crystal structures (±1.2 kcal/mol per atom)

Eu2ZnHg
Space group Fm-3m (No. 225), 16 atoms in the conventional cell
Cell: a = 7.665 Å
Eu ×8 at 0.2500 0.2500 0.2500; neighbours 4 Hg at 3.32 Å, 4 Zn at 3.32 Å, 6 Eu at 3.83 Å
Zn ×4 at 0.0000 0.0000 0.0000; neighbours 8 Eu at 3.32 Å
Hg ×4 at 0.0000 0.0000 0.5000; neighbours 8 Eu at 3.32 Å
Volume 112.6 Å³ per formula unit, formation energy -40 kcal/mol

HoSeF
Space group Pnma (No. 62), 36 atoms in the conventional cell
Cell: a = 9.889 Å, b = 4.067 Å, c = 18.770 Å
Ho ×4 at 0.5934 0.7500 0.9164; neighbours 6 Se at 2.81–2.86 Å
Ho ×4 at 0.7512 0.7500 0.2385; neighbours 3 F at 2.26 Å, 4 Se at 2.81–2.91 Å
Ho ×4 at 0.5775 0.7500 0.5810; neighbours 6 F at 2.27–2.41 Å, 2 Se at 2.81–2.85 Å
Se ×4 at 0.8375 0.7500 0.8392; neighbours 4 Ho at 2.81–2.91 Å
Se ×4 at 0.8360 0.7500 0.5141; neighbours 4 Ho at 2.83–2.86 Å
Se ×4 at 0.9911 0.7500 0.3217; neighbours 4 Ho at 2.81–2.84 Å
F ×4 at 0.6931 0.7500 0.6943; neighbours 3 Ho at 2.26–2.41 Å
F ×4 at 0.8500 0.7500 0.1295; neighbours 3 Ho at 2.27–2.34 Å
F ×4 at 0.0044 0.7500 0.0336; neighbours 3 Ho at 2.27–2.36 Å
Volume 62.9 Å³ per formula unit, formation energy -217 kcal/mol

KCu4Sb2
Space group R-3m (No. 166), 21 atoms in the conventional cell
Cell: a = 4.266 Å, c = 27.043 Å
K ×3 at 0.3333 0.6667 0.6667; neighbours 6 Sb at 3.49 Å, 8 Cu at 3.87–4.05 Å, 6 K at 4.27 Å
Cu ×6 at 0.3333 0.6667 0.5236; neighbours 9 Cu at 2.55–3.13 Å, 4 Sb at 2.67–2.83 Å, 1 K at 3.87 Å
Cu ×6 at 0.0000 0.0000 0.5479; neighbours 7 Cu at 2.55–3.13 Å, 3 Sb at 2.57 Å, 3 K at 4.05 Å
Sb ×6 at 0.3333 0.6667 0.4249; neighbours 7 Cu at 2.57–2.83 Å, 3 K at 3.49 Å
Volume 142.1 Å³ per formula unit, formation energy -33 kcal/mol